Crystal structure (computed, from a machine-learned potential, ±0.05 eV per atom)

### NdMn2Si2
Space group I4/mmm (No. 139), 10 atoms in the conventional cell
Cell: a = 3.963 Å, c = 10.520 Å
Nd ×2 at 0.0000 0.0000 0.0000; neighbours 8 Si at 3.07 Å, 8 Mn at 3.29 Å, 4 Nd at 3.96 Å
Mn ×4 at 0.5000 0.0000 0.7500; neighbours 4 Si at 2.41 Å, 4 Mn at 2.80 Å, 4 Nd at 3.29 Å
Si ×4 at 0.0000 0.0000 0.6194; neighbours 4 Mn at 2.41 Å, 1 Si at 2.51 Å, 4 Nd at 3.07 Å
Volume 82.6 Å³ per formula unit, formation energy -3.17 eV per formula unit

* * *

Crystal structures

Nd2MnSi2
Space group C2/m (No. 12), 10 atoms in the conventional cell
Cell: a = 6.923 Å, b = 4.041 Å, c = 8.133 Å, β = 90.15 °
Nd ×4 at 0.1687 0.0000 0.6979
Mn ×2 at 0.5000 0.0000 0.0000
Si ×4 at 0.1650 0.0000 0.0837
Volume 113.7 Å³ per formula unit, formation energy -2.02 eV per formula unit

---

Nd4MnSn8
Space group Pmm2 (No. 25), 13 atoms in the conventional cell
Cell: a = 4.379 Å, b = 4.481 Å, c = 17.229 Å
Nd ×1 at 0.0000 0.5000 0.0939
Nd ×1 at 0.0000 0.0000 0.6094
Nd ×1 at 0.5000 0.0000 0.3970
Nd ×1 at 0.5000 0.5000 0.8973
Mn ×1 at 0.0000 0.5000 0.3184
Sn ×1 at 0.0000 0.5000 0.4679
Sn ×1 at 0.0000 0.0000 0.9341
Sn ×1 at 0.5000 0.0000 0.0484
Sn ×1 at 0.5000 0.5000 0.5792
Sn ×1 at 0.0000 0.0000 0.2322
Sn ×1 at 0.0000 0.5000 0.7513
Sn ×1 at 0.5000 0.5000 0.2307
Sn ×1 at 0.5000 0.0000 0.7562
Volume 338.1 Å³ per formula unit, formation energy -9.04 eV per formula unit

---

NdZr3Mn8
Space group P3m1 (No. 156), 12 atoms in the conventional cell
Cell: a = 5.101 Å, c = 8.396 Å
Nd ×1 at 0.3333 0.6667 0.5620
Zr ×1 at 0.0000 0.0000 0.4302
Zr ×1 at 0.0000 0.0000 0.0643
Zr ×1 at 0.3333 0.6667 0.9413
Mn ×1 at 0.6667 0.3333 0.4959
Mn ×1 at 0.6667 0.3333 0.0021
Mn ×3 at 0.8360 0.6720 0.7594
Mn ×3 at 0.4979 0.9959 0.2420
Volume 189.2 Å³ per formula unit, formation energy -1.11 eV per formula unit
Same arrangement of atoms: Nb3Fe8Al, Hf3TaFe8, Zr3Mo8Si, Ho3TmMn8

---

MnNi3
Space group Pm-3m (No. 221), 4 atoms in the conventional cell
Cell: a = 3.561 Å
Mn ×1 at 0.0000 0.0000 0.0000
Ni ×3 at 0.0000 0.5000 0.5000
Volume 45.2 Å³ per formula unit, formation energy -0.60 eV per formula unit
Same arrangement of atoms: LaRh3, TaOs3, HfRh3, DyTl3

---

MnNi
Space group R-3m (No. 166), 6 atoms in the conventional cell
Cell: a = 2.650 Å, c = 12.194 Å
Mn ×3 at 0.3333 0.6667 0.6667
Ni ×3 at 0.6667 0.3333 0.8333
Volume 24.7 Å³ per formula unit, formation energy -0.02 eV per formula unit
Same arrangement of atoms: ErTh, TlIn, CrAu, RhPt

---

Ni7MnO8
Space group Fm-3m (No. 225), 64 atoms in the conventional cell
Cell: a = 8.390 Å
Mn ×4 at 0.5000 0.5000 0.5000
Ni ×24 at 0.7500 0.7500 0.5000
Ni ×4 at 0.0000 0.0000 0.0000
O ×8 at 0.7500 0.7500 0.2500
O ×24 at 0.0000 0.0000 0.2450
Volume 147.6 Å³ per formula unit, formation energy -21.22 eV per formula unit
Same arrangement of atoms: LiCo7O8

---

NiMnO3
Space group R-3 (No. 148), 30 atoms in the conventional cell
Cell: a = 4.891 Å, c = 13.549 Å
Mn ×6 at 0.0000 0.0000 0.1567
Ni ×6 at 0.3333 0.6667 0.0211
O ×18 at 0.9816 0.6849 0.2449
Volume 46.8 Å³ per formula unit, formation energy -8.28 eV per formula unit
Same arrangement of atoms: MgSiO3, CrFeO3, CaSnS3, MgScSe3

---

NiMn3O4
Space group P4/mmm (No. 123), 8 atoms in the conventional cell
Cell: a = 3.083 Å, c = 8.722 Å
Mn ×2 at 0.5000 0.5000 0.7564
Mn ×1 at 0.0000 0.0000 0.5000
Ni ×1 at 0.0000 0.0000 0.0000
O ×2 at 0.0000 0.0000 0.2410
O ×1 at 0.5000 0.5000 0.0000
O ×1 at 0.5000 0.5000 0.5000
Volume 82.9 Å³ per formula unit, formation energy -14.59 eV per formula unit
Same arrangement of atoms: Mg3ZnO4